## Relaxed crystal structures (computed, ±0.03 eV per atom)

### Li3Fe2SnO6
Space group P-1 (No. 2), 12 atoms in the conventional cell
Cell: a = 3.020 Å, b = 5.995 Å, c = 6.638 Å, α = 76.83 °, β = 77.32 °, γ = 89.90 °
Li ×1 at 0.0000 0.0000 0.0000; neighbours 6 O at 2.09–2.19 Å
Li ×2 at 0.6838 0.3362 0.6524; neighbours 6 O at 2.08–2.23 Å
Fe ×2 at 0.6542 0.8550 0.6494; neighbours 6 O at 2.01–2.20 Å, 1 Fe at 2.66 Å
Sn ×1 at 0.0000 0.5000 0.0000; neighbours 6 O at 2.04–2.07 Å
O ×2 at 0.1617 0.5987 0.6771; neighbours 1 Sn at 2.04 Å, 3 Li at 2.08–2.23 Å, 2 Fe at 2.09–2.18 Å
O ×2 at 0.8542 0.9235 0.3312; neighbours 3 Fe at 2.01–2.04 Å, 3 Li at 2.09–2.22 Å
O ×2 at 0.4998 0.2642 0.0023; neighbours 2 Sn at 2.07 Å, 3 Li at 2.19–2.21 Å, 1 Fe at 2.20 Å
Volume 114.0 Å³ per formula unit, formation energy -23.41 eV per formula unit

### Li4Fe5Sn3O16
Space group P1 (No. 1), 28 atoms in the conventional cell
Cell: a = 5.983 Å, b = 6.009 Å, c = 9.501 Å, α = 90.33 °, β = 90.18 °, γ = 119.81 °
Li ×1 at 0.3362 0.6838 0.1113; neighbours 4 O at 1.95–2.06 Å
Li ×1 at 0.0186 0.9836 0.0085; neighbours 4 O at 1.73–2.09 Å
Li ×1 at 0.0040 0.9827 0.5006; neighbours 4 O at 1.75–2.00 Å
Li ×1 at 0.6631 0.3322 0.6033; neighbours 4 O at 1.93–2.01 Å
Fe ×1 at 0.3226 0.6625 0.5028; neighbours 6 O at 1.99–2.16 Å
Fe ×1 at 0.1687 0.8283 0.7811; neighbours 6 O at 1.97–2.10 Å
Fe ×1 at 0.6626 0.3399 0.0092; neighbours 6 O at 1.99–2.12 Å
Fe ×1 at 0.8288 0.6602 0.2832; neighbours 6 O at 1.88–2.05 Å
Fe ×1 at 0.3391 0.1732 0.2873; neighbours 6 O at 1.95–2.12 Å
Sn ×1 at 0.6606 0.8316 0.7867; neighbours 6 O at 2.02–2.07 Å
Sn ×1 at 0.1690 0.3393 0.7867; neighbours 6 O at 2.02–2.07 Å
Sn ×1 at 0.8269 0.1689 0.2884; neighbours 6 O at 2.01–2.10 Å
O ×1 at 0.6716 0.8248 0.3994; neighbours 1 Li at 1.97 Å, 2 Fe at 2.00–2.07 Å, 1 Sn at 2.09 Å
O ×1 at 0.4814 0.5164 0.6573; neighbours 1 Li at 1.97 Å, 2 Sn at 2.05 Å, 1 Fe at 2.16 Å
O ×1 at 0.3309 0.6718 0.9032; neighbours 1 Li at 1.98 Å, 1 Fe at 2.02 Å, 2 Sn at 2.05 Å
O ×1 at 0.0011 0.9972 0.6848; neighbours 1 Li at 1.75 Å, 1 Fe at 1.97 Å, 2 Sn at 2.02 Å
O ×1 at 0.0060 0.0052 0.1901; neighbours 1 Li at 1.73 Å, 2 Fe at 1.95–2.01 Å, 1 Sn at 2.01 Å
O ×1 at 0.1637 0.3237 0.4060; neighbours 2 Fe at 1.99–2.03 Å, 1 Li at 2.00 Å, 1 Sn at 2.07 Å
O ×1 at 0.4756 0.9599 0.6557; neighbours 2 Fe at 2.00–2.12 Å, 1 Li at 2.01 Å, 1 Sn at 2.05 Å
O ×1 at 0.0340 0.5192 0.6577; neighbours 2 Fe at 1.99–2.11 Å, 1 Li at 1.99 Å, 1 Sn at 2.05 Å
O ×1 at 0.8410 0.1630 0.9077; neighbours 2 Sn at 2.06 Å, 1 Fe at 2.08 Å, 1 Li at 2.09 Å
O ×1 at 0.1500 0.8178 0.3939; neighbours 1 Li at 1.90 Å, 3 Fe at 1.97–2.12 Å
O ×1 at 0.9607 0.4956 0.1623; neighbours 2 Fe at 1.92–2.12 Å, 1 Li at 2.01 Å, 1 Sn at 2.10 Å
O ×1 at 0.5164 0.0488 0.1555; neighbours 1 Li at 1.95 Å, 2 Fe at 2.01–2.07 Å, 1 Sn at 2.05 Å
O ×1 at 0.6583 0.3326 0.4003; neighbours 1 Li at 1.93 Å, 2 Fe at 1.97–2.05 Å, 1 Sn at 2.02 Å
O ×1 at 0.8388 0.6705 0.9013; neighbours 1 Li at 1.92 Å, 2 Fe at 2.01–2.07 Å, 1 Sn at 2.07 Å
O ×1 at 0.5380 0.5019 0.1654; neighbours 3 Fe at 1.88–2.10 Å, 1 Li at 2.06 Å
O ×1 at 0.3323 0.1657 0.9024; neighbours 1 Li at 1.93 Å, 2 Fe at 1.99–2.10 Å, 1 Sn at 2.07 Å
Volume 296.4 Å³ per formula unit, formation energy -51.76 eV per formula unit